Crystal structures of Ag2CaO4 (calculated, ±5 kJ/mol)

A) Pbcm, 89.7 Å³ per formula unit, relative energy 27.7 kJ/mol; a = 3.416 Å, b = 10.773 Å, c = 9.744 Å
   Ca: 8 O at 2.34–2.70 Å
   Ag: 4 O at 1.98–2.01 Å
   O: 2 Ag at 1.98–2.01 Å, 2 Ca at 2.34–2.70 Å

B) I4_1/a, 87.1 Å³ per formula unit, relative energy 0.0 kJ/mol; a = 5.907 Å, c = 9.984 Å
   Ca: 8 O at 2.47 Å
   Ag: 4 O at 1.99 Å
   O: 2 Ag at 1.99 Å, 2 Ca at 2.47 Å

C) P1, 94.1 Å³ per formula unit, relative energy 137.9 kJ/mol; a = 6.237 Å, b = 6.396 Å, c = 15.886 Å, α = 86.2 °, β = 87.1 °, γ = 63.3 °
   Ca: 5 to 7 O at 2.19–2.95 Å
   Ag: 4 to 6 O at 1.97–2.72 Å
   O: 2 to 4 Ag at 1.97–2.72 Å, 0 to 2 Ca at 2.19–2.95 Å